## Crystal structure (computed, ±1.2 kcal/mol per atom)

### SmIn
Space group Pm-3m (No. 221), 2 atoms in the conventional cell
Cell: a = 3.787 Å
Sm ×1 at 0.5000 0.5000 0.5000; neighbours 8 In at 3.28 Å, 6 Sm at 3.79 Å
In ×1 at 0.0000 0.0000 0.0000; neighbours 8 Sm at 3.28 Å
Volume 54.3 Å³ per formula unit, formation energy -29 kcal/mol
Same arrangement of atoms: HoP, ReC, CrN, YAl